## Crystal structures (computed, ±3 kJ/mol per atom)

Co2PClO4
Space group C2/c (No. 15), 64 atoms in the conventional cell
Cell: a = 13.471 Å, b = 9.092 Å, c = 9.190 Å, β = 132.92 °
Co ×8 at 0.3164 0.7572 0.3077
Co ×4 at 0.0000 0.2723 0.7500
Co ×4 at 0.5000 0.5000 0.0000
P ×8 at 0.2668 0.5085 0.5195
Cl ×8 at 0.4267 0.2347 0.4293
O ×8 at 0.1520 0.0710 0.2792
O ×8 at 0.1249 0.0966 0.9627
O ×8 at 0.8113 0.5946 0.6529
O ×8 at 0.6680 0.1184 0.4928
Volume 103.0 Å³ per formula unit, formation energy -1452 kJ/mol

---

RbCoCl3O2
Space group P-1 (No. 2), 14 atoms in the conventional cell
Cell: a = 5.379 Å, b = 8.030 Å, c = 8.319 Å, α = 63.31 °, β = 75.15 °, γ = 70.73 °
Rb ×1 at 0.0000 0.5000 0.0000
Rb ×1 at 0.5000 0.0000 0.5000
Co ×1 at 0.0000 0.5000 0.5000
Co ×1 at 0.0000 0.0000 0.0000
Cl ×2 at 0.7830 0.7366 0.2626
Cl ×2 at 0.9075 0.2765 0.4436
Cl ×2 at 0.6356 0.2226 0.0562
O ×2 at 0.2875 0.4817 0.3615
O ×2 at 0.1522 0.0194 0.1369
Volume 150.3 Å³ per formula unit, formation energy -480 kJ/mol

---

CoSeClO6
Space group P1 (No. 1), 18 atoms in the conventional cell
Cell: a = 6.559 Å, b = 6.599 Å, c = 7.676 Å, α = 65.38 °, β = 71.71 °, γ = 78.25 °
Co ×1 at 0.0110 0.9606 0.4965
Co ×1 at 0.5355 0.4791 0.9810
Se ×1 at 0.2657 0.2056 0.0285
Se ×1 at 0.7877 0.7503 0.9748
Cl ×1 at 0.6160 0.3309 0.4816
Cl ×1 at 0.3390 0.9018 0.5179
O ×1 at 0.8541 0.2828 0.4255
O ×1 at 0.8120 0.8409 0.5070
O ×1 at 0.2368 0.4574 0.0532
O ×1 at 0.8277 0.4907 0.9649
O ×1 at 0.1086 0.0245 0.2128
O ×1 at 0.9112 0.9409 0.7679
O ×1 at 0.5006 0.3663 0.3335
O ×1 at 0.5704 0.5505 0.7460
O ×1 at 0.2449 0.2240 0.8217
O ×1 at 0.8288 0.7576 0.1643
O ×1 at 0.5290 0.1718 0.0385
O ×1 at 0.5212 0.7642 0.9844
Volume 142.9 Å³ per formula unit, formation energy -310 kJ/mol

---

## Lowest-energy products of mixtures of solids, 0 K

CoCl2 + Hg: no products of lower energy found

Sb2Se3 + Ho2Se3: no products of lower energy found

HfBr4 + IrBr3: no products of lower energy found

Tl2O3 + Sm2O3: no products of lower energy found

---

CoCl2 + AsCl3: no products of lower energy found
XeF6 + HgF2: no products of lower energy found
LaN + In: no products of lower energy found
3 HfO2 + 2 Lu2O3 ⟶ Lu4Hf3O12   -39 ± 30 kJ/mol